Relaxed crystal structure (computed, ±3 kJ/mol per atom)

ScO2
Space group Pnma (No. 62), 12 atoms in the conventional cell
Cell: a = 10.228 Å, b = 3.204 Å, c = 5.257 Å
Sc ×4 at 0.3383 0.2500 0.8978; neighbours 6 O at 2.00–2.30 Å
O ×4 at 0.7153 0.2500 0.3066; neighbours 3 Sc at 2.00 Å
O ×4 at 0.5461 0.2500 0.8830; neighbours 3 Sc at 2.13–2.30 Å
Volume 43.1 Å³ per formula unit, formation energy -811 kJ/mol